## Crystal structures (calculated, from a machine-learned potential, ±5 kJ/mol per atom)

Na3W12O32
Space group P4/m (No. 83), 94 atoms in the conventional cell
Cell: a = 17.456 Å, c = 3.799 Å
Na ×2 at 0.5000 0.0000 0.5000
Na ×4 at 0.4220 0.2957 0.5000
W ×4 at 0.3659 0.0654 0.0000
W ×4 at 0.1420 0.0717 0.0000
W ×4 at 0.7488 0.0799 0.0000
W ×4 at 0.5679 0.1459 0.0000
W ×4 at 0.2650 0.2488 0.0000
W ×4 at 0.5610 0.3593 0.0000
O ×4 at 0.2530 0.0347 0.0000
O ×4 at 0.6320 0.0485 0.0000
O ×4 at 0.8640 0.0441 0.0000
O ×4 at 0.3682 0.0624 0.5000
O ×4 at 0.1401 0.0706 0.5000
O ×4 at 0.7485 0.0798 0.5000
O ×4 at 0.4742 0.0896 0.0000
O ×4 at 0.5681 0.1430 0.5000
O ×4 at 0.8179 0.1723 0.0000
O ×4 at 0.3351 0.1685 0.0000
O ×4 at 0.6806 0.1741 0.0000
O ×4 at 0.5346 0.2483 0.0000
O ×4 at 0.2647 0.2482 0.5000
O ×4 at 0.6689 0.3308 0.0000
O ×4 at 0.5609 0.3567 0.5000
O ×4 at 0.4595 0.3955 0.0000
Volume 578.7 Å³ per formula unit, formation energy -9690 kJ/mol

Ba4PbGe2Se8Br2
Space group Pmn2_1 (No. 31), 34 atoms in the conventional cell
Cell: a = 9.477 Å, b = 12.339 Å, c = 8.912 Å
Ba ×4 at 0.2585 0.0787 0.3944
Ba ×4 at 0.7428 0.5746 0.0936
Ge ×2 at 0.0000 0.1444 0.6917
Ge ×2 at 0.0000 0.6580 0.8053
Pb ×2 at 0.0000 0.2601 0.0414
Se ×2 at 0.0000 0.9607 0.6241
Se ×2 at 0.0000 0.4665 0.8621
Se ×2 at 0.0000 0.2483 0.4734
Se ×2 at 0.0000 0.7542 0.0317
Se ×4 at 0.2048 0.1887 0.8274
Se ×4 at 0.7798 0.6843 0.7018
Br ×2 at 0.0000 0.0249 0.1481
Br ×2 at 0.0000 0.5361 0.3534
Volume 521.1 Å³ per formula unit, formation energy -2487 kJ/mol

MgWO2
Space group C2/m (No. 12), 32 atoms in the conventional cell
Cell: a = 15.738 Å, b = 2.814 Å, c = 10.579 Å, β = 132.21 °
Mg ×4 at 0.3382 0.0000 0.3213
Mg ×4 at 0.0126 0.0000 0.3647
W ×4 at 0.1650 0.5000 0.9818
W ×4 at 0.1771 0.0000 0.3492
O ×4 at 0.8317 0.0000 0.8643
O ×4 at 0.9673 0.5000 0.7505
O ×4 at 0.6539 0.5000 0.8028
O ×4 at 0.3156 0.5000 0.4376
Volume 43.4 Å³ per formula unit, formation energy -583 kJ/mol

CeScGe
Space group I4/mmm (No. 139), 12 atoms in the conventional cell
Cell: a = 4.315 Å, c = 15.965 Å
Ce ×4 at 0.0000 0.0000 0.6768
Sc ×4 at 0.5000 0.0000 0.5000
Ge ×4 at 0.5000 0.5000 0.6213
Volume 74.3 Å³ per formula unit, formation energy -228 kJ/mol

Mg10TiSnB4O20
Space group C2/m (No. 12), 144 atoms in the conventional cell
Cell: a = 18.533 Å, b = 6.038 Å, c = 15.361 Å, β = 126.92 °
Mg ×8 at 0.8584 0.2476 0.7171
Mg ×4 at 0.7464 0.5000 0.4992
Mg ×4 at 0.5000 0.7402 0.0000
Mg ×4 at 0.5000 0.7482 0.5000
Mg ×8 at 0.6386 0.7546 0.7814
Mg ×4 at 0.7425 0.5000 0.9977
Mg ×4 at 0.8225 0.0000 0.8809
Mg ×4 at 0.5602 0.5000 0.3823
Ti ×4 at 0.5628 0.0000 0.3866
Sn ×4 at 0.8223 0.5000 0.8843
B ×4 at 0.5451 0.0000 0.8599
B ×4 at 0.6801 0.5000 0.6371
B ×4 at 0.5394 0.5000 0.8578
B ×4 at 0.6841 0.0000 0.6403
O ×8 at 0.7682 0.7423 0.9226
O ×4 at 0.5468 0.5000 0.2386
O ×4 at 0.7592 0.0000 0.6421
O ×4 at 0.5529 0.5000 0.9565
O ×8 at 0.8770 0.2548 0.8562
O ×4 at 0.5971 0.0000 0.5412
O ×8 at 0.6531 0.7644 0.4244
O ×4 at 0.5409 0.0000 0.2385
O ×4 at 0.6921 0.0000 0.7352
O ×4 at 0.7564 0.5000 0.6421
O ×4 at 0.6193 0.0000 0.8609
O ×8 at 0.4837 0.7682 0.3572
O ×4 at 0.5939 0.5000 0.5421
O ×4 at 0.5523 0.0000 0.9554
O ×4 at 0.6120 0.5000 0.8534
O ×4 at 0.6902 0.5000 0.7353
Volume 343.6 Å³ per formula unit, formation energy -10439 kJ/mol

CaYIn2
Space group P4/mmm (No. 123), 4 atoms in the conventional cell
Cell: a = 5.351 Å, c = 3.727 Å
Ca ×1 at 0.0000 0.0000 0.0000
Y ×1 at 0.5000 0.5000 0.0000
In ×2 at 0.5000 0.0000 0.5000
Volume 106.7 Å³ per formula unit, formation energy -208 kJ/mol

Sr2BiV3O11
Space group P-1 (No. 2), 34 atoms in the conventional cell
Cell: a = 6.949 Å, b = 6.966 Å, c = 10.183 Å, α = 98.89 °, β = 95.94 °, γ = 92.46 °
Sr ×2 at 0.6509 0.2556 0.9736
Sr ×2 at 0.3431 0.3893 0.6330
V ×2 at 0.6410 0.1128 0.3333
V ×2 at 0.1598 0.2361 0.9606
V ×2 at 0.1298 0.4223 0.2625
Bi ×2 at 0.8515 0.0747 0.6403
O ×2 at 0.9960 0.4033 0.6567
O ×2 at 0.0234 0.3422 0.0925
O ×2 at 0.4150 0.7360 0.5300
O ×2 at 0.7026 0.2576 0.2267
O ×2 at 0.9704 0.1196 0.8500
O ×2 at 0.6823 0.9114 0.9845
O ×2 at 0.5415 0.0597 0.7338
O ×2 at 0.1669 0.0288 0.6064
O ×2 at 0.3033 0.3948 0.9000
O ×2 at 0.6651 0.4637 0.7633
O ×2 at 0.8275 0.7501 0.6357
Volume 241.8 Å³ per formula unit, formation energy -4266 kJ/mol

Sr11Bi10
Space group C2/m (No. 12), 84 atoms in the conventional cell
Cell: a = 18.010 Å, b = 18.285 Å, c = 12.589 Å, β = 134.34 °
Sr ×4 at 0.8348 0.0000 0.5004
Sr ×4 at 0.8337 0.0000 0.1669
Sr ×8 at 0.8414 0.8966 0.8414
Sr ×8 at 0.5001 0.1029 0.1647
Sr ×4 at 0.5000 0.8435 0.5000
Sr ×8 at 0.5001 0.3104 0.7504
Sr ×8 at 0.7488 0.1896 0.2488
Bi ×4 at 0.3605 0.0000 0.4803
Bi ×4 at 0.3610 0.0000 0.2419
Bi ×4 at 0.0000 0.0000 0.8487
Bi ×4 at 0.6498 0.0000 0.1499
Bi ×8 at 0.2925 0.1740 0.4989
Bi ×8 at 0.7077 0.8258 0.9140
Bi ×4 at 0.5000 0.6263 0.5000
Bi ×4 at 0.5000 0.7516 0.0000
Volume 741.2 Å³ per formula unit, formation energy -2088 kJ/mol

## Crystal structures (±0.05 eV per atom)

### BeCo2Ge
Space group Fm-3m (No. 225), 16 atoms in the conventional cell
Cell: a = 5.477 Å
Be ×4; neighbours 8 Co at 2.37 Å
Co ×8; neighbours 4 Ge at 2.37 Å, 4 Be at 2.37 Å, 6 Co at 2.74 Å
Ge ×4; neighbours 8 Co at 2.37 Å
Volume 41.1 Å³ per formula unit, formation energy −1.24 eV per formula unit
Same arrangement of atoms: Pm2CuAu, LiDy2Al, Ba2ZnHg, Ho2ZnIn

---

### MnH8C4N2O6
Space group C2/c (No. 15), 84 atoms in the conventional cell
Cell: a = 13.156 Å, b = 8.702 Å, c = 8.272 Å, β = 116.99 °
Mn ×4; neighbours 6 O at 2.17–2.19 Å
H ×4; neighbours 1 C at 1.10 Å
H ×8; neighbours 1 C at 1.10 Å
H ×8; neighbours 1 N at 1.02 Å
H ×8; neighbours 1 N at 1.02 Å
H ×4; neighbours 1 C at 1.08 Å
C ×4; neighbours 1 H at 1.10 Å, 2 O at 1.26 Å
C ×8; neighbours 1 H at 1.10 Å, 2 O at 1.25 Å
C ×4; neighbours 1 H at 1.08 Å, 2 N at 1.31 Å
N ×8; neighbours 2 H at 1.02 Å, 1 C at 1.31 Å
O ×8; neighbours 1 C at 1.25 Å, 1 Mn at 2.17 Å
O ×8; neighbours 1 C at 1.26 Å, 1 Mn at 2.17 Å
O ×8; neighbours 1 C at 1.26 Å, 1 Mn at 2.19 Å
Volume 210.9 Å³ per formula unit, formation energy −18.02 eV per formula unit

---

### Mg6CrC
Space group Pm (No. 6), 8 atoms in the conventional cell
Cell: a = 7.379 Å, b = 3.190 Å, c = 7.423 Å, β = 114.99 °
Mg ×1; neighbours 1 C at 2.25 Å, 9 Mg at 2.99–3.31 Å, 1 Cr at 3.02 Å
Mg ×1; neighbours 1 C at 2.22 Å, 11 Mg at 2.99–3.19 Å
Mg ×1; neighbours 9 Mg at 2.90–3.31 Å, 2 Cr at 3.19 Å
Mg ×1; neighbours 2 Cr at 2.93 Å, 9 Mg at 2.94–3.23 Å
Mg ×1; neighbours 9 Mg at 2.90–3.25 Å, 2 Cr at 2.91 Å
Mg ×1; neighbours 2 C at 2.21 Å, 2 Cr at 2.87 Å, 7 Mg at 2.94–3.25 Å
Cr ×1; neighbours 1 C at 1.76 Å, 9 Mg at 2.87–3.19 Å, 2 Cr at 3.19 Å
C ×1; neighbours 1 Cr at 1.76 Å, 4 Mg at 2.21–2.25 Å
Volume 158.4 Å³ per formula unit, formation energy 2.51 eV per formula unit